Crystal structures of Ba2SmBiO6 (computed, ±6 kJ/mol)

a) Fm-3m, 161.4 Å³ per formula unit, energy above the lowest 5.0 kJ/mol; a = 8.643 Å
   Ba (0.750, 0.250, 0.750): 12 O at 3.06 Å
   Sm (0.000, 0.500, 0.000): 6 O at 2.25 Å
   Bi (0.000, 0.000, 0.000): 6 O at 2.07 Å
   O (0.740, 0.500, 0.000): 1 Bi at 2.07 Å, 1 Sm at 2.25 Å, 4 Ba at 3.06 Å
b) Pn-3, 160.9 Å³ per formula unit, energy above the lowest 0.0 kJ/mol; a = 8.633 Å; origin choice 2
   Ba (0.250, 0.250, 0.250): 12 O at 3.05 Å
   Ba (0.750, 0.750, 0.250): 12 O at 2.81–3.30 Å
   Sm (0.000, 0.000, 0.000): 6 O at 2.26 Å
   Bi (0.500, 0.500, 0.500): 6 O at 2.08 Å
   O (0.981, 0.021, 0.261): 1 Bi at 2.08 Å, 1 Sm at 2.26 Å, 4 Ba at 2.81–3.30 Å


Crystal structures of Ba2SmCrO6 (±1.5 kcal/mol)

A) Fm-3m, 141.4 Å³ per formula unit, relative energy 0.4 kcal/mol; a = 8.271 Å
   Ba (0.250, 0.250, 0.750): 12 O at 2.93 Å
   Sm (0.000, 0.000, 0.000): 6 O at 2.25 Å
   Cr (0.500, 0.000, 0.000): 6 O at 1.88 Å
   O (0.227, 0.500, 0.000): 1 Cr at 1.88 Å, 1 Sm at 2.25 Å, 4 Ba at 2.93 Å

B) P4_2/mnm, 141.9 Å³ per formula unit, relative energy 0.0 kcal/mol; a = 5.837 Å, c = 8.328 Å
   Ba (0.000, 0.500, 0.250): 12 O at 2.92–2.94 Å
   Sm (0.500, 0.500, 0.500): 6 O at 2.22–2.31 Å
   Cr (0.500, 0.500, 0.000): 6 O at 1.81–1.92 Å
   O (0.220, 0.780, 0.500): 1 Cr at 1.81 Å, 1 Sm at 2.31 Å, 4 Ba at 2.94 Å
   O (0.268, 0.732, 0.000): 1 Cr at 1.91 Å, 1 Sm at 2.22 Å, 4 Ba at 2.94 Å
   O (0.500, 0.500, 0.231): 1 Cr at 1.92 Å, 1 Sm at 2.24 Å, 4 Ba at 2.92 Å


Crystal structures of Ba2SmMoO6

1) Fm-3m, 150.8 Å³ per formula unit, energy above the lowest 0.7 kcal/mol
   Ba: 12 O at 2.99 Å
   Sm: 6 O at 2.26 Å
   Mo: 6 O at 1.96 Å
   O: 1 Mo at 1.96 Å, 1 Sm at 2.26 Å, 4 Ba at 2.99 Å

2) I4/m, 150.2 Å³ per formula unit, energy above the lowest 0.0 kcal/mol
   Ba: 12 O at 2.81–3.19 Å
   Sm: 6 O at 2.27 Å
   Mo: 6 O at 1.96–1.98 Å
   O: 1 Mo at 1.98 Å, 1 Sm at 2.27 Å, 4 Ba at 2.97 Å
   O: 1 Mo at 1.96 Å, 1 Sm at 2.28 Å, 4 Ba at 2.81–3.19 Å